HoInO3 polymorphs (calculated, machine-learned potential, ±7 meV/atom)

A) P6_3cm, 68.7 Å³ per formula unit, energy above the lowest 0 meV/atom
   Ho: 7 O at 2.31–2.51 Å
   Ho: 7 O at 2.26–2.41 Å
   In: 5 O at 2.08–2.12 Å
   O: 1 In at 2.10 Å, 3 Ho at 2.26–2.31 Å
   O: 1 In at 2.08 Å, 3 Ho at 2.32–2.38 Å
   O: 3 In at 2.11 Å, 1 Ho at 2.51 Å
   O: 3 In at 2.12 Å, 1 Ho at 2.41 Å
B) Pnma, 63.5 Å³ per formula unit, energy above the lowest 30 meV/atom
   Ho: 8 O at 2.22–2.95 Å
   In: 6 O at 2.12–2.20 Å
   O: 2 In at 2.20 Å, 2 Ho at 2.22–2.30 Å
   O: 2 In at 2.12–2.14 Å, 3 Ho at 2.24–2.95 Å


HoIr2Si2 polymorphs

a) P4/nmm, 81.4 Å³ per formula unit, energy above the lowest 39 meV/atom; a = 4.083 Å, c = 9.761 Å; origin choice 2
   Ho (0.750, 0.750, 0.254): 9 Ir at 3.10–3.66 Å, 9 Si at 3.13–3.76 Å, 4 Ho at 4.08 Å
   Si (0.750, 0.250, 0.500): 4 Ir at 2.40 Å, 4 Ho at 3.15 Å
   Si (0.750, 0.750, 0.869): 5 Ir at 2.34–2.41 Å, 5 Ho at 3.13–3.76 Å
   Ir (0.750, 0.250, 0.000): 4 Si at 2.41 Å, 4 Ir at 2.89 Å, 4 Ho at 3.21 Å
   Ir (0.750, 0.750, 0.629): 5 Si at 2.34–2.40 Å, 5 Ho at 3.10–3.66 Å
b) I4/mmm, 80.4 Å³ per formula unit, energy above the lowest 0 meV/atom; a = 4.041 Å, c = 9.844 Å
   Ho (0.000, 0.000, 0.000): 10 Si at 3.10–3.73 Å, 8 Ir at 3.18 Å, 4 Ho at 4.04 Å
   Si (0.500, 0.500, 0.879): 4 Ir at 2.38 Å, 1 Si at 2.39 Å, 5 Ho at 3.10–3.73 Å
   Ir (0.000, 0.500, 0.750): 4 Si at 2.38 Å, 4 Ir at 2.86 Å, 4 Ho at 3.18 Å


HoMn2 polymorphs

a) P6_3/mmc, 53.9 Å³ per formula unit, relative energy 0 meV/atom; a = 5.393 Å, c = 8.563 Å
   Ho (0.333, 0.667, 0.438): 12 Mn at 3.09–3.16 Å, 4 Ho at 3.22–3.29 Å
   Mn (0.000, 0.000, 0.500): 6 Mn at 2.65 Å, 6 Ho at 3.16 Å
   Mn (0.833, 0.167, 0.250): 6 Mn at 2.65–2.71 Å, 6 Ho at 3.09–3.14 Å
b) Fd-3m, 54.3 Å³ per formula unit, relative energy 4 meV/atom; a = 7.576 Å; origin choice 2
   Ho (0.125, 0.125, 0.625): 12 Mn at 3.14 Å, 4 Ho at 3.28 Å
   Mn (0.250, 0.750, 0.500): 6 Mn at 2.68 Å, 6 Ho at 3.14 Å


HoMnGa polymorphs (±1.9 kJ/mol)

1) Amm2, 59.3 Å³ per formula unit, energy above the lowest 12.6 kJ/mol
   Ho: 5 Ga at 2.94–3.22 Å, 6 Mn at 2.95–3.23 Å, 6 Ho at 3.77–3.96 Å
   Ho: 5 Ga at 2.92–3.28 Å, 6 Mn at 2.93–3.21 Å, 6 Ho at 3.77–3.96 Å
   Mn: 2 Ga at 2.71 Å, 1 Mn at 2.80 Å, 6 Ho at 2.93–2.96 Å
   Mn: 4 Ga at 2.65–3.10 Å, 2 Mn at 2.80 Å, 6 Ho at 3.21–3.23 Å
   Ga: 2 Mn at 2.65 Å, 4 Ga at 2.71 Å, 3 Ho at 2.92–2.94 Å
   Ga: 2 Ga at 2.71 Å, 3 Mn at 2.71–3.10 Å, 6 Ho at 3.13–3.28 Å
2) P-62m, 58.6 Å³ per formula unit, energy above the lowest 0.0 kJ/mol
   Ho: 5 Mn at 2.94–2.95 Å, 6 Ga at 3.07–3.15 Å, 6 Ho at 3.40–4.18 Å
   Mn: 3 Ga at 2.76 Å, 6 Ho at 2.95 Å, 2 Mn at 3.40 Å
   Mn: 6 Ga at 2.81 Å, 3 Ho at 2.94 Å, 2 Mn at 3.40 Å
   Ga: 4 Mn at 2.76–2.81 Å, 6 Ho at 3.07–3.15 Å


HoMnO3 polymorphs (±0.8 kcal/mol)

A) Pnma, 56.0 Å³ per formula unit, relative energy 0.5 kcal/mol; a = 5.834 Å, b = 7.324 Å, c = 5.240 Å
   Ho (0.914, 0.250, 0.519): 9 O at 2.24–3.21 Å
   Mn (0.000, 0.000, 0.000): 6 O at 1.91–2.22 Å
   O (0.329, 0.945, 0.199): 2 Mn at 1.91–2.22 Å, 3 Ho at 2.28–2.56 Å
   O (0.460, 0.750, 0.616): 2 Mn at 1.94 Å, 3 Ho at 2.24–3.21 Å

B) Pnma, 62.5 Å³ per formula unit, relative energy 40.7 kcal/mol; a = 5.895 Å, b = 12.782 Å, c = 3.318 Å
   Ho (0.223, 0.250, 0.252): 6 O at 2.20–2.24 Å
   Mn (0.000, 0.000, 0.000): 4 O at 1.93–2.03 Å
   O (0.472, 0.250, 0.746): 4 Ho at 2.20–2.23 Å
   O (0.214, 0.076, 0.331): 2 Mn at 1.93–2.03 Å, 1 Ho at 2.24 Å

C) P6_3cm, 61.5 Å³ per formula unit, relative energy 0.0 kcal/mol; a = 6.117 Å, c = 11.380 Å
   Ho (0.333, 0.667, 0.731): 7 O at 2.26–2.41 Å
   Ho (0.000, 0.000, 0.274): 7 O at 2.26–2.31 Å
   Mn (0.000, 0.334, 0.999): 5 O at 1.88–2.06 Å
   O (0.333, 0.667, 0.519): 3 Mn at 2.05 Å, 1 Ho at 2.41 Å
   O (0.000, 0.000, 0.476): 3 Mn at 2.06 Å, 1 Ho at 2.29 Å
   O (0.000, 0.640, 0.335): 1 Mn at 1.88 Å, 3 Ho at 2.29 Å
   O (0.000, 0.694, 0.664): 1 Mn at 1.88 Å, 3 Ho at 2.26 Å


HoN polymorphs (±7 meV/atom)

1) Pm-3m, 25.8 Å³ per formula unit, relative energy 914 meV/atom; a = 2.954 Å
   Ho (0.500, 0.500, 0.500): 8 N at 2.56 Å
   N (0.000, 0.000, 0.000): 8 Ho at 2.56 Å

2) Fm-3m, 28.4 Å³ per formula unit, relative energy 0 meV/atom; a = 4.842 Å
   Ho (0.000, 0.000, 0.000): 6 N at 2.42 Å
   N (0.500, 0.000, 0.000): 6 Ho at 2.42 Å